Mixtures of solids and their lowest-energy products at 0 K (computed)

NbBr5 + SmBr3: no products of lower energy found

RuSe2 + SrSe: no products of lower energy found


Na2O + Sr = 2 Na + SrO
Formation energies (kcal/mol): Na2O −99; Sr 0; Na 0; SrO −142.
ΔE = 2×(0) + 1×(−142) − 1×(−99) − 1×(0) = −43 ± 1.8 kcal/mol

Tb2S3 + Yb2S3: no products of lower energy found

7 ZrI4 + 3 Ta = Ta3I7 + 7 ZrI3
Formation energies (kcal/mol): ZrI4 −119; Ta 0; Ta3I7 −129; ZrI3 −101.
ΔE = 1×(−129) + 7×(−101) − 7×(−119) − 3×(0) = −3 ± 17 kcal/mol

3 SnSe + 2 Ho = 3 Sn + Ho2Se3
Formation energies (kcal/mol): SnSe −23; Ho 0; Sn 0; Ho2Se3 −248.
ΔE = 3×(0) + 1×(−248) − 3×(−23) − 2×(0) = −179 ± 7 kcal/mol

UCl6 + 2 Dy = U + 2 DyCl3
Formation energies (kcal/mol): UCl6 −261; Dy 0; U 0; DyCl3 −242.
ΔE = 1×(0) + 2×(−242) − 1×(−261) − 2×(0) = −223 ± 4 kcal/mol

2 In2Se3 + Mo = 4 InSe + MoSe2
Formation energies (kcal/mol): In2Se3 −76; Mo 0; InSe −29; MoSe2 −53.
ΔE = 4×(−29) + 1×(−53) − 2×(−76) − 1×(0) = −17 ± 10 kcal/mol

HgBr2 + ThBr4: no products of lower energy found

Ga2O3 + 2 Ho = 2 Ga + Ho2O3
Formation energies (kcal/mol): Ga2O3 −262.6; Ho 0.0; Ga 0.0; Ho2O3 −451.2.
ΔE = 2×(0.0) + 1×(−451.2) − 1×(−262.6) − 2×(0.0) ≈ −189 ± 3 kcal/mol